## Relaxed crystal structures (computed, machine-learned potential, ±3 kJ/mol per atom)

La5Sm3Cr6Fe2O24
Space group P1 (No. 1), 40 atoms in the conventional cell
Cell: a = 7.723 Å, b = 7.743 Å, c = 7.753 Å, α = 89.28 °, β = 89.97 °, γ = 89.98 °
La ×1 at 0.7491 0.5168 0.7675; neighbours 12 O at 2.37–3.25 Å
La ×1 at 0.7500 0.5258 0.2650; neighbours 12 O at 2.39–3.37 Å
La ×1 at 0.2499 0.4841 0.7310; neighbours 12 O at 2.39–3.26 Å
La ×1 at 0.2511 0.4744 0.2372; neighbours 12 O at 2.41–3.38 Å
La ×1 at 0.2499 0.9793 0.7328; neighbours 12 O at 2.38–3.27 Å
Sm ×1 at 0.7490 0.0278 0.7694; neighbours 10 O at 2.32–3.13 Å
Sm ×1 at 0.7499 0.0172 0.2835; neighbours 10 O at 2.34–3.20 Å
Sm ×1 at 0.2509 0.9820 0.2177; neighbours 10 O at 2.32–3.18 Å
Cr ×1 at 0.9995 0.7542 0.4981; neighbours 6 O at 1.97–2.00 Å
Cr ×1 at 0.5011 0.7522 0.9989; neighbours 6 O at 1.96–2.00 Å
Cr ×1 at 0.5005 0.7542 0.4982; neighbours 6 O at 1.97–2.00 Å
Cr ×1 at 0.9988 0.2479 0.5006; neighbours 6 O at 1.97–2.00 Å
Cr ×1 at 0.5014 0.2458 0.0028; neighbours 6 O at 1.96–2.00 Å
Cr ×1 at 0.5011 0.2478 0.5007; neighbours 6 O at 1.97–2.00 Å
Fe ×1 at 0.9983 0.7525 0.9989; neighbours 6 O at 1.96–2.02 Å
Fe ×1 at 0.9981 0.2462 0.0031; neighbours 6 O at 1.97–2.01 Å
O ×1 at 0.9627 0.4992 0.0362; neighbours 2 Fe at 2.00 Å, 4 La at 2.43–3.25 Å
O ×1 at 0.0361 0.5012 0.4614; neighbours 2 Cr at 2.00 Å, 4 La at 2.41–3.25 Å
O ×1 at 0.5396 0.4989 0.0358; neighbours 2 Cr at 2.00 Å, 4 La at 2.42–3.26 Å
O ×1 at 0.4642 0.5012 0.4637; neighbours 2 Cr at 2.00 Å, 4 La at 2.42–3.23 Å
O ×1 at 0.0412 0.9994 0.9620; neighbours 2 Fe at 1.96 Å, 1 La at 2.41 Å, 2 Sm at 2.56–2.71 Å
O ×1 at 0.9513 0.0005 0.5440; neighbours 2 Cr at 1.98 Å, 2 Sm at 2.35–2.55 Å, 1 La at 2.74 Å
O ×1 at 0.4577 0.9993 0.9631; neighbours 2 Cr at 1.96 Å, 1 La at 2.41 Å, 2 Sm at 2.54–2.71 Å
O ×1 at 0.5483 0.0004 0.5421; neighbours 2 Cr at 1.97 Å, 2 Sm at 2.36–2.54 Å, 1 La at 2.74 Å
O ×1 at 0.7478 0.7833 0.9461; neighbours 1 Cr at 1.96 Å, 1 Fe at 1.99 Å, 2 Sm at 2.32–3.20 Å, 2 La at 2.50–3.16 Å
O ×1 at 0.7496 0.7078 0.5265; neighbours 2 Cr at 1.97 Å, 2 La at 2.37–2.48 Å, 2 Sm at 3.03–3.13 Å
O ×1 at 0.2524 0.7233 0.0482; neighbours 1 Cr at 1.97 Å, 1 Fe at 2.01 Å, 3 La at 2.41–3.13 Å, 1 Sm at 2.41 Å
O ×1 at 0.2503 0.8033 0.4601; neighbours 2 Cr at 1.99 Å, 1 Sm at 2.32 Å, 3 La at 2.53–3.22 Å
O ×1 at 0.7479 0.1934 0.0359; neighbours 1 Cr at 1.96 Å, 1 Fe at 1.99 Å, 2 Sm at 2.34–2.45 Å, 2 La at 3.15–3.24 Å
O ×1 at 0.7497 0.2769 0.4506; neighbours 2 Cr at 1.97 Å, 2 La at 2.39–3.10 Å, 2 Sm at 2.41–3.12 Å
O ×1 at 0.2524 0.2901 0.9726; neighbours 1 Cr at 1.97 Å, 1 Fe at 2.01 Å, 3 La at 2.39–3.06 Å, 1 Sm at 3.03 Å
O ×1 at 0.2503 0.2249 0.5455; neighbours 2 Cr at 1.98 Å, 3 La at 2.38–3.05 Å, 1 Sm at 3.18 Å
O ×1 at 0.0414 0.7131 0.7457; neighbours 1 Cr at 1.97 Å, 1 Fe at 2.02 Å, 3 La at 2.40–2.73 Å
O ×1 at 0.9567 0.7972 0.2506; neighbours 1 Cr at 1.97 Å, 1 Fe at 2.01 Å, 2 Sm at 2.35–2.70 Å, 2 La at 2.64–3.38 Å
O ×1 at 0.4579 0.7144 0.7481; neighbours 2 Cr at 1.99 Å, 3 La at 2.40–2.72 Å
O ×1 at 0.5439 0.7960 0.2484; neighbours 2 Cr at 1.99 Å, 2 Sm at 2.36–2.69 Å, 2 La at 2.63–3.37 Å
O ×1 at 0.9558 0.2820 0.7492; neighbours 1 Cr at 1.98 Å, 1 Fe at 2.01 Å, 3 La at 2.42–3.27 Å, 1 Sm at 2.54 Å
O ×1 at 0.0420 0.2022 0.2547; neighbours 1 Cr at 1.97 Å, 1 Fe at 2.00 Å, 2 Sm at 2.37–2.68 Å, 2 La at 2.66–3.37 Å
O ×1 at 0.5445 0.2800 0.7513; neighbours 2 Cr at 1.99 Å, 3 La at 2.43–3.26 Å, 1 Sm at 2.51 Å
O ×1 at 0.4579 0.2037 0.2527; neighbours 2 Cr at 1.99 Å, 2 Sm at 2.36–2.69 Å, 2 La at 2.64–3.37 Å
Volume 463.6 Å³ per formula unit, formation energy -11865 kJ/mol

La5Sm3Cr7FeO24
Space group P1 (No. 1), 40 atoms in the conventional cell
Cell: a = 7.716 Å, b = 7.736 Å, c = 7.740 Å, α = 89.33 °, β = 89.99 °, γ = 89.98 °
La ×1 at 0.7503 0.2637 0.2736; neighbours 12 O at 2.38–3.36 Å
La ×1 at 0.7497 0.2745 0.7642; neighbours 12 O at 2.39–3.36 Å
La ×1 at 0.7499 0.7722 0.2659; neighbours 12 O at 2.40–3.35 Å
La ×1 at 0.7492 0.7647 0.7706; neighbours 12 O at 2.39–3.26 Å
La ×1 at 0.2502 0.7286 0.2345; neighbours 12 O at 2.38–3.26 Å
Sm ×1 at 0.2505 0.2316 0.2191; neighbours 10 O at 2.33–3.22 Å
Sm ×1 at 0.2501 0.2203 0.7298; neighbours 10 O at 2.34–3.18 Å
Sm ×1 at 0.2498 0.7297 0.7232; neighbours 10 O at 2.30–3.18 Å
Cr ×1 at 0.0035 0.0009 0.5000; neighbours 6 O at 1.96–1.99 Å
Cr ×1 at 0.0032 0.4999 0.9989; neighbours 6 O at 1.97–2.00 Å
Cr ×1 at 0.0033 0.4978 0.5019; neighbours 6 O at 1.96–2.00 Å
Cr ×1 at 0.4972 0.0006 0.9984; neighbours 6 O at 1.94–1.99 Å
Cr ×1 at 0.4966 0.0009 0.5001; neighbours 6 O at 1.96–1.99 Å
Cr ×1 at 0.4967 0.4999 0.9991; neighbours 6 O at 1.96–2.00 Å
Cr ×1 at 0.4966 0.4978 0.5018; neighbours 6 O at 1.96–2.00 Å
Fe ×1 at 0.0025 0.0003 0.9977; neighbours 6 O at 1.97–2.01 Å
O ×1 at 0.7483 0.0308 0.9563; neighbours 1 Cr at 1.98 Å, 1 Fe at 2.00 Å, 4 La at 2.39–3.10 Å
O ×1 at 0.7498 0.9618 0.5299; neighbours 2 Cr at 1.99 Å, 4 La at 2.39–3.05 Å
O ×1 at 0.7497 0.4553 0.0300; neighbours 2 Cr at 2.00 Å, 4 La at 2.38–3.11 Å
O ×1 at 0.7499 0.5261 0.4585; neighbours 2 Cr at 1.99 Å, 4 La at 2.40–3.06 Å
O ×1 at 0.2519 0.9754 0.0487; neighbours 1 Cr at 1.94 Å, 1 Fe at 1.97 Å, 1 La at 2.38 Å, 3 Sm at 2.39–3.17 Å
O ×1 at 0.2503 0.0527 0.4642; neighbours 2 Cr at 1.96 Å, 3 Sm at 2.33–3.18 Å, 1 La at 3.09 Å
O ×1 at 0.2502 0.5544 0.9659; neighbours 2 Cr at 1.96 Å, 3 Sm at 2.30–3.18 Å, 1 La at 2.49 Å
O ×1 at 0.2500 0.4704 0.5569; neighbours 2 Cr at 1.96 Å, 3 Sm at 2.34–3.22 Å, 1 La at 3.18 Å
O ×1 at 0.0483 0.2529 0.9579; neighbours 1 Cr at 1.97 Å, 1 Fe at 2.01 Å, 2 Sm at 2.37–2.56 Å, 2 La at 2.75–3.36 Å
O ×1 at 0.9669 0.2493 0.5432; neighbours 2 Cr at 1.97 Å, 2 La at 2.40–2.68 Å, 1 Sm at 2.63 Å
O ×1 at 0.9611 0.7480 0.0385; neighbours 1 Cr at 1.97 Å, 1 Fe at 2.00 Å, 3 La at 2.41–2.70 Å
O ×1 at 0.0411 0.7492 0.4661; neighbours 2 Cr at 1.98 Å, 3 La at 2.42–3.26 Å, 1 Sm at 2.56 Å
O ×1 at 0.4510 0.2510 0.9589; neighbours 2 Cr at 1.99 Å, 2 Sm at 2.37–2.54 Å, 2 La at 2.76–3.36 Å
O ×1 at 0.5333 0.2491 0.5420; neighbours 2 Cr at 1.97 Å, 2 La at 2.41–2.67 Å, 1 Sm at 2.63 Å
O ×1 at 0.5393 0.7499 0.0379; neighbours 2 Cr at 1.99 Å, 3 La at 2.41–2.70 Å
O ×1 at 0.4589 0.7494 0.4674; neighbours 2 Cr at 1.98 Å, 3 La at 2.42–3.25 Å, 1 Sm at 2.56 Å
O ×1 at 0.9653 0.0386 0.2511; neighbours 1 Cr at 1.97 Å, 1 Fe at 2.01 Å, 3 La at 2.41–3.26 Å, 1 Sm at 2.67 Å
O ×1 at 0.0499 0.9602 0.7475; neighbours 1 Cr at 1.97 Å, 1 Fe at 2.00 Å, 2 Sm at 2.37–2.54 Å, 2 La at 2.77–3.36 Å
O ×1 at 0.0462 0.4559 0.2508; neighbours 2 Cr at 2.00 Å, 1 Sm at 2.36 Å, 3 La at 2.63–3.35 Å
O ×1 at 0.9626 0.5407 0.7501; neighbours 2 Cr at 1.97 Å, 2 La at 2.40–2.64 Å, 1 Sm at 2.66 Å
O ×1 at 0.5358 0.0383 0.2492; neighbours 2 Cr at 1.98 Å, 3 La at 2.41–3.26 Å, 1 Sm at 2.67 Å
O ×1 at 0.4495 0.9609 0.7494; neighbours 2 Cr at 1.98 Å, 2 Sm at 2.37–2.53 Å, 2 La at 2.77–3.36 Å
O ×1 at 0.4540 0.4571 0.2507; neighbours 2 Cr at 2.00 Å, 1 Sm at 2.36 Å, 3 La at 2.63–3.34 Å
O ×1 at 0.5371 0.5393 0.7503; neighbours 2 Cr at 1.97 Å, 2 La at 2.40–2.63 Å, 1 Sm at 2.67 Å
Volume 462.0 Å³ per formula unit, formation energy -12028 kJ/mol